## Crystal structure (calculated, machine-learned potential, ±3 kJ/mol per atom)

MgV5O10
Space group P1 (No. 1), 16 atoms in the conventional cell
Cell: a = 5.293 Å, b = 5.405 Å, c = 7.292 Å, α = 78.64 °, β = 71.61 °, γ = 62.50 °
Mg ×1 at 0.4422 0.4456 0.9963; neighbours 5 O at 1.95–2.00 Å
V ×1 at 0.0173 0.0138 0.0016; neighbours 6 O at 1.91–2.11 Å
V ×1 at 0.7124 0.5107 0.5937; neighbours 6 O at 1.81–2.25 Å, 1 V at 2.82 Å
V ×1 at 0.8747 0.5117 0.1859; neighbours 6 O at 1.78–2.11 Å, 1 V at 2.82 Å
V ×1 at 0.2909 0.4880 0.4168; neighbours 6 O at 1.73–2.13 Å
V ×1 at 0.6042 0.9808 0.7870; neighbours 6 O at 1.90–2.16 Å
O ×1 at 0.9203 0.6986 0.5991; neighbours 3 V at 1.82–2.01 Å
O ×1 at 0.3966 0.7659 0.8055; neighbours 3 V at 1.90–2.08 Å, 1 Mg at 1.97 Å
O ×1 at 0.7836 0.7849 0.0030; neighbours 3 V at 1.78–2.11 Å
O ×1 at 0.5280 0.6939 0.4039; neighbours 3 V at 1.81–2.00 Å
O ×1 at 0.1362 0.7073 0.1930; neighbours 3 V at 1.94–2.11 Å, 1 Mg at 1.97 Å
O ×1 at 0.7981 0.2248 0.7979; neighbours 3 V at 1.92–2.03 Å, 1 Mg at 1.99 Å
O ×1 at 0.6733 0.3034 0.1877; neighbours 3 V at 1.87–2.13 Å, 1 Mg at 1.95 Å
O ×1 at 0.4692 0.2646 0.5880; neighbours 3 V at 1.73–2.25 Å
O ×1 at 0.2177 0.2322 0.9970; neighbours 3 V at 1.91–2.16 Å, 1 Mg at 2.00 Å
O ×1 at 0.0513 0.3104 0.3948; neighbours 3 V at 1.92–1.97 Å
Volume 175.3 Å³ per formula unit, formation energy -3858 kJ/mol